Relaxed crystal structures (computed, machine-learned potential, ±0.03 eV/atom)

### YTi2S4
Space group I4_1/amd (No. 141), 28 atoms in the conventional cell, origin choice 2
Cell: a = 7.537 Å, c = 10.745 Å
Y ×4 at 0.5000 0.7500 0.8750; neighbours 4 S at 2.56 Å
Ti ×8 at 0.5000 0.0000 0.5000; neighbours 6 S at 2.54 Å
S ×16 at 0.0000 0.0257 0.7644; neighbours 3 Ti at 2.54 Å, 1 Y at 2.56 Å
Volume 152.6 Å³ per formula unit, formation energy -1.599 eV/atom

### YTi2S4
Space group Imm2 (No. 44), 28 atoms in the conventional cell
Cell: a = 7.184 Å, b = 7.389 Å, c = 10.143 Å
Y ×4 at 0.5000 0.7417 0.0057; neighbours 6 S at 2.61–2.67 Å
Ti ×4 at 0.7594 0.0000 0.2399; neighbours 6 S at 2.47–2.60 Å
Ti ×4 at 0.0000 0.7805 0.0098; neighbours 6 S at 2.38–2.63 Å
S ×4 at 0.0000 0.2394 0.2440; neighbours 3 Ti at 2.38–2.47 Å, 1 Y at 2.66 Å
S ×4 at 0.7552 0.0000 0.9927; neighbours 3 Ti at 2.40–2.51 Å, 2 Y at 2.65 Å
S ×4 at 0.7762 0.5000 0.9951; neighbours 3 Ti at 2.60–2.63 Å, 2 Y at 2.67 Å
S ×4 at 0.5000 0.2322 0.2627; neighbours 3 Ti at 2.53 Å, 1 Y at 2.61 Å
Volume 134.6 Å³ per formula unit, formation energy -1.815 eV/atom

### ZnTi9S16
Space group Pc (No. 7), 52 atoms in the conventional cell
Cell: a = 6.964 Å, b = 13.864 Å, c = 11.958 Å, β = 125.09 °
Ti ×2 at 0.4956 0.8745 0.9921; neighbours 6 S at 2.39–2.52 Å
Ti ×2 at 0.4995 0.0044 0.2505; neighbours 6 S at 2.39–2.49 Å
Ti ×2 at 0.5104 0.8806 0.5022; neighbours 6 S at 2.43–2.46 Å
Ti ×2 at 0.5048 0.2371 0.7571; neighbours 6 S at 2.35–2.52 Å
Ti ×2 at 0.5088 0.4850 0.2583; neighbours 6 S at 2.34–2.53 Å
Ti ×2 at 0.5074 0.2446 0.2572; neighbours 6 S at 2.41–2.47 Å
Ti ×2 at 0.9959 0.1211 0.0013; neighbours 6 S at 2.41–2.46 Å
Ti ×2 at 0.5013 0.3662 0.4930; neighbours 6 S at 2.39–2.48 Å
Ti ×2 at 0.9752 0.3673 0.4890; neighbours 6 S at 2.37–2.49 Å
Zn ×2 at 0.1236 0.3771 0.8726; neighbours 4 S at 2.27–2.30 Å
S ×2 at 0.7530 0.8782 0.2498; neighbours 4 Ti at 2.39–2.52 Å
S ×2 at 0.7581 0.0048 0.5034; neighbours 4 Ti at 2.42–2.48 Å
S ×2 at 0.2559 0.8789 0.2541; neighbours 3 Ti at 2.35–2.45 Å
S ×2 at 0.7486 0.2455 0.9988; neighbours 3 Ti at 2.37–2.43 Å
S ×2 at 0.2492 0.0015 0.4993; neighbours 4 Ti at 2.46 Å
S ×2 at 0.7481 0.1230 0.2500; neighbours 3 Ti at 2.39–2.43 Å
S ×2 at 0.7438 0.3712 0.2452; neighbours 3 Ti at 2.34–2.47 Å
S ×2 at 0.7479 0.4934 0.4985; neighbours 3 Ti at 2.35–2.44 Å
S ×2 at 0.2568 0.2406 0.0065; neighbours 1 Zn at 2.30 Å, 3 Ti at 2.43–2.46 Å
S ×2 at 0.7631 0.2430 0.5082; neighbours 4 Ti at 2.37–2.46 Å
S ×2 at 0.2511 0.3698 0.2494; neighbours 3 Ti at 2.36–2.45 Å
S ×2 at 0.2376 0.1240 0.2479; neighbours 4 Ti at 2.39–2.47 Å
S ×2 at 0.7234 0.3742 0.7434; neighbours 1 Zn at 2.28 Å, 3 Ti at 2.46–2.53 Å
S ×2 at 0.2545 0.4882 0.5062; neighbours 1 Zn at 2.28 Å, 3 Ti at 2.48 Å
S ×2 at 0.2484 0.2456 0.4997; neighbours 4 Ti at 2.43–2.52 Å
S ×2 at 0.2631 0.3753 0.7413; neighbours 1 Zn at 2.27 Å, 3 Ti at 2.48–2.51 Å
Volume 472.3 Å³ per formula unit, formation energy -1.479 eV/atom

### ZnTi2S4
Space group Fd-3m (No. 227), 56 atoms in the conventional cell, origin choice 2
Cell: a = 10.107 Å
Ti ×16 at 0.7500 0.7500 0.0000; neighbours 6 S at 2.46 Å
Zn ×8 at 0.1250 0.6250 0.1250; neighbours 4 S at 2.30 Å
S ×32 at 0.2437 0.0063 0.0063; neighbours 1 Zn at 2.30 Å, 3 Ti at 2.46 Å
Volume 129.1 Å³ per formula unit, formation energy -1.380 eV/atom

### ZnTi4S8
Space group R-3m (No. 166), 39 atoms in the conventional cell
Cell: a = 6.969 Å, c = 16.872 Å
Ti ×3 at 0.0000 0.0000 0.5000; neighbours 6 S at 2.44 Å
Ti ×9 at 0.8333 0.6667 0.6667; neighbours 6 S at 2.43 Å
Zn ×3 at 0.6667 0.3333 0.3333; neighbours 6 S at 2.47 Å
S ×18 at 0.3298 0.1649 0.4167; neighbours 3 Ti at 2.44 Å, 1 Zn at 2.47 Å
S ×6 at 0.0000 0.0000 0.2523; neighbours 3 Ti at 2.43 Å
Volume 236.5 Å³ per formula unit, formation energy -1.347 eV/atom

### ZnTi2S4
Space group Imma (No. 74), 28 atoms in the conventional cell
Cell: a = 7.040 Å, b = 7.096 Å, c = 9.791 Å
Ti ×4 at 0.5000 0.0000 0.5000; neighbours 6 S at 2.46 Å
Ti ×4 at 0.7500 0.7500 0.7500; neighbours 6 S at 2.46–2.48 Å
Zn ×4 at 0.7500 0.2500 0.7500; neighbours 6 S at 2.44–2.52 Å
S ×8 at 0.2569 0.7500 0.4988; neighbours 1 Zn at 2.44 Å, 3 Ti at 2.46 Å
S ×8 at 0.5000 0.9966 0.7512; neighbours 3 Ti at 2.46–2.48 Å, 2 Zn at 2.52 Å
Volume 122.3 Å³ per formula unit, formation energy -1.262 eV/atom

### ZrTiS6
Space group Pm (No. 6), 8 atoms in the conventional cell
Cell: a = 5.044 Å, b = 3.505 Å, c = 8.849 Å, β = 97.23 °
Zr ×1 at 0.7166 0.0000 0.3476; neighbours 8 S at 2.57–2.69 Å
Ti ×1 at 0.2849 0.5000 0.6563; neighbours 8 S at 2.49–2.66 Å
S ×1 at 0.4678 0.5000 0.1679; neighbours 1 S at 2.08 Å, 2 Zr at 2.58 Å
S ×1 at 0.5248 0.0000 0.8225; neighbours 1 S at 2.03 Å, 2 Ti at 2.50 Å
S ×1 at 0.8783 0.5000 0.1640; neighbours 1 S at 2.08 Å, 2 Zr at 2.59 Å
S ×1 at 0.1226 0.0000 0.8252; neighbours 1 S at 2.03 Å, 2 Ti at 2.51 Å
S ×1 at 0.7645 0.5000 0.5611; neighbours 2 Zr at 2.57 Å, 2 Ti at 2.65 Å
S ×1 at 0.2404 0.0000 0.4554; neighbours 2 Ti at 2.49 Å, 2 Zr at 2.69 Å
Volume 155.2 Å³ per formula unit, formation energy -1.250 eV/atom

### ZrTiS4
Space group P-3m1 (No. 164), 6 atoms in the conventional cell
Cell: a = 3.533 Å, c = 11.437 Å
Zr ×1 at 0.0000 0.0000 0.5000; neighbours 6 S at 2.53 Å
Ti ×1 at 0.0000 0.0000 0.0000; neighbours 6 S at 2.45 Å
S ×2 at 0.6667 0.3333 0.8814; neighbours 3 Ti at 2.45 Å
S ×2 at 0.6667 0.3333 0.3689; neighbours 3 Zr at 2.53 Å
Volume 123.6 Å³ per formula unit, formation energy -1.547 eV/atom